Crystal structures (computed, ±1.5 kcal/mol per atom)

TiRh2Ge
Space group I4/mmm (No. 139), 8 atoms in the conventional cell
Cell: a = 3.956 Å, c = 7.112 Å
Ti ×2 at 0.5000 0.5000 0.5000
Ge ×2 at 0.5000 0.5000 0.0000
Rh ×4 at 0.0000 0.5000 0.2500
Volume 55.7 Å³ per formula unit, formation energy -76 kcal/mol

Tm2Rh3Ge5
Space group C2/c (No. 15), 40 atoms in the conventional cell
Cell: a = 11.204 Å, b = 12.013 Å, c = 5.770 Å, β = 118.24 °
Tm ×8 at 0.2296 0.6394 0.7342
Ge ×8 at 0.6708 0.4054 0.6708
Ge ×4 at 0.0000 0.2068 0.7500
Ge ×4 at 0.0000 0.5120 0.7500
Ge ×4 at 0.0000 0.7790 0.7500
Rh ×8 at 0.9029 0.3568 0.8761
Rh ×4 at 0.0000 0.0016 0.7500
Volume 171.0 Å³ per formula unit, formation energy -189 kcal/mol

Tm5Rh4Ge10
Space group P4/mbm (No. 127), 38 atoms in the conventional cell
Cell: a = 12.812 Å, c = 4.230 Å
Tm ×4 at 0.6132 0.1132 0.5000
Tm ×4 at 0.8257 0.3257 0.5000
Tm ×2 at 0.0000 0.0000 0.0000
Ge ×8 at 0.8433 0.9956 0.5000
Ge ×8 at 0.8380 0.7998 0.0000
Ge ×4 at 0.9331 0.4331 0.0000
Rh ×8 at 0.7454 0.4787 0.0000
Volume 347.2 Å³ per formula unit, formation energy -376 kcal/mol

Tm3Rh4Ge13
Space group Pm-3n (No. 223), 40 atoms in the conventional cell
Cell: a = 8.860 Å
Tm ×6 at 0.5000 0.0000 0.2500
Ge ×2 at 0.0000 0.0000 0.0000
Ge ×24 at 0.3104 0.8535 0.0000
Rh ×8 at 0.2500 0.7500 0.2500
Volume 347.8 Å³ per formula unit, formation energy -260 kcal/mol

URhGe2
Space group Immm (No. 71), 32 atoms in the conventional cell
Cell: a = 4.279 Å, b = 8.701 Å, c = 15.935 Å
U ×4 at 0.0000 0.7618 0.5000
U ×4 at 0.5000 0.5000 0.7948
Ge ×4 at 0.0000 0.0000 0.9235
Ge ×4 at 0.0000 0.5000 0.9239
Ge ×8 at 0.0000 0.3467 0.6976
Rh ×8 at 0.0000 0.2485 0.8526
Volume 74.2 Å³ per formula unit, formation energy -61 kcal/mol

URh2Ge2
Space group P4mm (No. 99), 10 atoms in the conventional cell
Cell: a = 4.130 Å, c = 10.519 Å
U ×1 at 0.5000 0.5000 0.0051
U ×1 at 0.0000 0.0000 0.5383
Ge ×2 at 0.0000 0.5000 0.2530
Ge ×1 at 0.0000 0.0000 0.8726
Ge ×1 at 0.0000 0.0000 0.1004
Rh ×1 at 0.5000 0.5000 0.5987
Rh ×1 at 0.5000 0.5000 0.3617
Rh ×2 at 0.0000 0.5000 0.7586
Volume 89.7 Å³ per formula unit, formation energy -39 kcal/mol

---

Crystal structures (±6 kJ/mol per atom)

### URhGe
Space group Pnma (No. 62), 12 atoms in the conventional cell
Cell: a = 6.790 Å, b = 4.373 Å, c = 7.455 Å
U ×4 at 0.9883 0.7500 0.7953; neighbours 6 Rh at 2.85–3.20 Å, 6 Ge at 3.01–3.11 Å, 6 U at 3.46–4.37 Å
Ge ×4 at 0.8102 0.7500 0.4132; neighbours 4 Rh at 2.53–2.73 Å, 6 U at 3.01–3.11 Å
Rh ×4 at 0.2883 0.2500 0.9170; neighbours 4 Ge at 2.53–2.73 Å, 6 U at 2.85–3.20 Å
Volume 55.3 Å³ per formula unit, formation energy -216 kJ/mol

### VRhGe
Space group F-43m (No. 216), 12 atoms in the conventional cell
Cell: a = 5.760 Å
V ×4 at 0.7500 0.2500 0.2500; neighbours 4 Rh at 2.49 Å, 4 Ge at 2.49 Å
Ge ×4 at 0.5000 0.0000 0.0000; neighbours 4 V at 2.49 Å, 6 Rh at 2.88 Å
Rh ×4 at 0.0000 0.0000 0.0000; neighbours 4 V at 2.49 Å, 6 Ge at 2.88 Å
Volume 47.8 Å³ per formula unit, formation energy -7 kJ/mol
Same arrangement of atoms: TiNiSn, LiCdP, MnPdTe, MgAgAs